# Crystal structures (computed, machine-learned potential, ±0.05 eV per atom)

K4As2Se5
Space group P2_1/c (No. 14), 44 atoms in the conventional cell
Cell: a = 7.578 Å, b = 22.788 Å, c = 9.513 Å, β = 122.16 °
K ×4 at 0.2490 0.5403 0.4955; neighbours 6 Se at 3.21–3.45 Å
K ×4 at 0.2526 0.7546 0.4968; neighbours 6 Se at 3.27–3.47 Å
K ×4 at 0.2487 0.5472 0.9956; neighbours 6 Se at 3.28–3.32 Å
K ×4 at 0.7692 0.6551 0.5122; neighbours 6 Se at 3.23–3.71 Å
As ×4 at 0.8439 0.6422 0.1377; neighbours 3 Se at 2.32 Å, 1 As at 2.50 Å
As ×4 at 0.6468 0.6479 0.8283; neighbours 2 Se at 2.34–2.35 Å, 1 As at 2.50 Å
Se ×4 at 0.1957 0.6429 0.2298; neighbours 1 As at 2.32 Å, 5 K at 3.29–3.71 Å
Se ×4 at 0.7616 0.7289 0.2193; neighbours 1 As at 2.33 Å, 4 K at 3.23–3.32 Å
Se ×4 at 0.7568 0.5617 0.2393; neighbours 1 As at 2.33 Å, 5 K at 3.23–3.45 Å
Se ×4 at 0.3023 0.6420 0.7614; neighbours 1 As at 2.34 Å, 5 K at 3.28–3.47 Å
Se ×4 at 0.7371 0.5580 0.7611; neighbours 1 As at 2.35 Å, 5 K at 3.21–3.36 Å
Volume 347.7 Å³ per formula unit, formation energy −10.31 eV per formula unit

CaTiF5
Space group P2_1/c (No. 14), 28 atoms in the conventional cell
Cell: a = 5.585 Å, b = 10.106 Å, c = 7.648 Å, β = 109.63 °
Ca ×4 at 0.5300 0.0198 0.2561; neighbours 7 F at 2.19–2.43 Å
Ti ×4 at 0.1053 0.7542 0.3999; neighbours 6 F at 1.89–2.01 Å
F ×4 at 0.3930 0.8831 0.4428; neighbours 1 Ti at 2.01 Å, 2 Ca at 2.30–2.41 Å
F ×4 at 0.3570 0.6138 0.4984; neighbours 1 Ti at 1.96 Å, 2 Ca at 2.31–2.43 Å
F ×4 at 0.1238 0.3953 0.1924; neighbours 1 Ti at 1.89 Å, 1 Ca at 2.23 Å
F ×4 at 0.1842 0.1393 0.1442; neighbours 1 Ti at 1.93 Å, 1 Ca at 2.19 Å
F ×4 at 0.1563 0.6952 0.1639; neighbours 2 Ti at 2.01 Å, 1 Ca at 2.42 Å
Volume 101.6 Å³ per formula unit, formation energy −27.07 eV per formula unit

Cs2Se
Space group P6_3/mmc (No. 194), 6 atoms in the conventional cell
Cell: a = 5.935 Å, c = 7.735 Å
Cs ×2 at 0.0000 0.0000 0.0000; neighbours 6 Se at 3.93 Å
Cs ×2 at 0.6667 0.3333 0.2500; neighbours 5 Se at 3.43–3.87 Å
Se ×2 at 0.6667 0.3333 0.7500; neighbours 11 Cs at 3.43–3.93 Å
Volume 118.0 Å³ per formula unit, formation energy −3.80 eV per formula unit

Na5AlNb3Si5PO24
Space group P1 (No. 1), 117 atoms in the conventional cell
Cell: a = 8.789 Å, b = 8.792 Å, c = 21.837 Å, α = 89.81 °, β = 89.84 °, γ = 60.19 °
Na: neighbours 6 to 8 O at 2.24–3.05 Å
Nb: neighbours 6 O at 1.86–2.10 Å
Al: neighbours 6 O at 1.81–2.26 Å
Si: neighbours 4 O at 1.57–1.68 Å
P: neighbours 4 O at 1.51–1.57 Å
O: neighbours 0 to 1 Si at 1.57–1.68 Å, 0 to 1 Al at 1.81–2.26 Å, 0 to 3 Na at 2.24–3.05 Å, 0 to 1 P at 1.51–1.57 Å, 0 to 1 Nb at 1.86–2.10 Å
Volume 488.1 Å³ per formula unit, formation energy −111.92 eV per formula unit

Ga3P
Space group Cmmm (No. 65), 8 atoms in the conventional cell
Cell: a = 5.185 Å, b = 7.844 Å, c = 3.636 Å
Ga ×4 at 0.0000 0.2819 0.0000; neighbours 2 P at 2.50 Å, 4 Ga at 2.64–2.86 Å
Ga ×2 at 0.0000 0.0000 0.5000; neighbours 2 P at 2.59 Å, 4 Ga at 2.86 Å
P ×2 at 0.5000 0.0000 0.5000; neighbours 6 Ga at 2.50–2.59 Å
Volume 73.9 Å³ per formula unit, formation energy 0.02 eV per formula unit

Ba2SnSe4
Space group P2_1/c (No. 14), 28 atoms in the conventional cell
Cell: a = 8.466 Å, b = 9.264 Å, c = 12.411 Å, β = 114.59 °
Ba ×4 at 0.9001 0.8839 0.1533; neighbours 9 Se at 3.24–3.68 Å
Ba ×4 at 0.5321 0.8537 0.3388; neighbours 7 Se at 3.18–3.64 Å
Sn ×4 at 0.1913 0.8148 0.5056; neighbours 4 Se at 2.50–2.53 Å
Se ×4 at 0.2378 0.8799 0.7132; neighbours 1 Sn at 2.51 Å, 4 Ba at 3.18–3.60 Å
Se ×4 at 0.2340 0.0232 0.3902; neighbours 1 Sn at 2.52 Å, 4 Ba at 3.25–3.50 Å
Se ×4 at 0.9050 0.6883 0.3910; neighbours 1 Sn at 2.53 Å, 4 Ba at 3.32–3.45 Å
Se ×4 at 0.4244 0.6320 0.5409; neighbours 1 Sn at 2.50 Å, 4 Ba at 3.42–3.68 Å
Volume 221.3 Å³ per formula unit, formation energy −11.33 eV per formula unit

NaSrCeSbO6
Space group F-43m (No. 216), 40 atoms in the conventional cell
Cell: a = 8.293 Å
Na ×4 at 0.0000 0.5000 0.5000; neighbours 12 O at 2.93 Å
Sr ×4 at 0.0000 0.0000 0.5000; neighbours 12 O at 2.93 Å
Ce ×4 at 0.2500 0.2500 0.7500; neighbours 6 O at 2.18 Å
Sb ×4 at 0.7500 0.2500 0.7500; neighbours 6 O at 1.96 Å
O ×24 at 0.0134 0.2500 0.2500; neighbours 1 Sb at 1.96 Å, 1 Ce at 2.18 Å, 2 Sr at 2.93 Å, 2 Na at 2.93 Å
Volume 142.6 Å³ per formula unit, formation energy −26.71 eV per formula unit

NaFeNbP3O12
Space group R3c (No. 161), 108 atoms in the conventional cell
Cell: a = 8.596 Å, c = 21.834 Å
Na ×6 at 0.6667 0.3333 0.7115; neighbours 6 O at 2.36–2.52 Å
Nb ×6 at 0.3333 0.6667 0.6935; neighbours 6 O at 1.94–1.98 Å
Fe ×6 at 0.3333 0.6667 0.9047; neighbours 6 O at 1.94–2.01 Å
P ×18 at 0.6623 0.6208 0.9682; neighbours 4 O at 1.49–1.56 Å
O ×18 at 0.9845 0.1831 0.6911; neighbours 1 P at 1.49 Å, 1 Fe at 1.94 Å
O ×18 at 0.5027 0.6466 0.9631; neighbours 1 P at 1.50 Å, 1 Fe at 2.01 Å, 1 Na at 2.36 Å
O ×18 at 0.8370 0.8076 0.9697; neighbours 1 P at 1.56 Å, 1 Nb at 1.98 Å, 1 Na at 2.52 Å
O ×18 at 0.6840 0.5279 0.9098; neighbours 1 P at 1.56 Å, 1 Nb at 1.94 Å
Volume 232.9 Å³ per formula unit, formation energy −45.28 eV per formula unit